Relaxed crystal structures (computed, from a machine-learned potential, ±3 kJ/mol per atom)

### SrLa4Cr4TiO15
Space group P1 (No. 1), 100 atoms in the conventional cell
Cell: a = 5.472 Å, b = 5.505 Å, c = 38.708 Å, α = 90.03 °, β = 90.15 °, γ = 90.10 °
Sr: neighbours 12 O at 2.48–3.14 Å
La: neighbours 12 O at 2.40–3.23 Å
Ti: neighbours 6 O at 1.90–2.00 Å
Cr: neighbours 6 O at 1.94–2.00 Å
O: neighbours 0 to 1 Ti at 1.90–2.00 Å, 1 to 2 Cr at 1.94–2.00 Å, 0 to 2 Sr at 2.48–3.14 Å, 2 to 4 La at 2.40–3.23 Å
Volume 291.5 Å³ per formula unit, formation energy -7790 kJ/mol

### LaCrTaO6
Space group P1 (No. 1), 9 atoms in the conventional cell
Cell: a = 5.403 Å, b = 5.413 Å, c = 5.417 Å, α = 119.45 °, β = 119.34 °, γ = 90.94 °
La ×1 at 0.2373 0.7369 0.9823
Ta ×1 at 0.9812 0.9817 0.4717
Cr ×1 at 0.4816 0.4813 0.4714
O ×1 at 0.2689 0.7676 0.4746
O ×1 at 0.7818 0.7115 0.5141
O ×1 at 0.2209 0.2912 0.5098
O ×1 at 0.2530 0.2480 0.0088
O ×1 at 0.7318 0.7372 0.9811
O ×1 at 0.7016 0.2031 0.4844
Volume 113.1 Å³ per formula unit, formation energy -2502 kJ/mol